Relaxed crystal structure (computed, from a machine-learned potential, ±0.7 kcal/mol per atom)

### CsYb3Se4
Space group P6_3/mmc (No. 194), 16 atoms in the conventional cell
Cell: a = 4.170 Å, c = 29.972 Å
Cs ×2 at 0.3333 0.6667 0.7500
Yb ×4 at 0.3333 0.6667 0.1154
Yb ×2 at 0.0000 0.0000 0.0000
Se ×4 at 0.0000 0.0000 0.6636
Se ×4 at 0.3333 0.6667 0.9436
Volume 225.7 Å³ per formula unit, formation energy -373 kcal/mol

* * *

Relaxed crystal structure (±0.03 eV/atom)

### Cs2ZrSe3
Space group Cmcm (No. 63), 24 atoms in the conventional cell
Cell: a = 12.959 Å, b = 9.451 Å, c = 7.095 Å
Cs ×8 at 0.6543 0.3352 0.7500; neighbours 7 Se at 3.57–4.07 Å
Zr ×4 at 0.5000 0.9174 0.7500; neighbours 5 Se at 2.47–2.65 Å
Se ×4 at 0.5000 0.3441 0.2500; neighbours 1 Zr at 2.47 Å, 6 Cs at 3.63–4.07 Å
Se ×8 at 0.1391 0.5000 0.5000; neighbours 2 Zr at 2.65 Å, 4 Cs at 3.57–3.64 Å
Volume 217.2 Å³ per formula unit, formation energy −1.600 eV/atom